## Crystal structures (computed, ±1.2 kcal/mol per atom)

### Cr3GeC
Space group Cmcm (No. 63), 20 atoms in the conventional cell
Cell: a = 2.888 Å, b = 10.299 Å, c = 7.654 Å
Cr ×8 at 0.5000 0.1264 0.9539; neighbours 2 C at 1.98 Å, 3 Ge at 2.53 Å, 10 Cr at 2.69–3.12 Å
Cr ×4 at 0.5000 0.4666 0.7500; neighbours 2 C at 1.94 Å, 3 Ge at 2.57–3.02 Å, 10 Cr at 2.69–2.89 Å
Ge ×4 at 0.0000 0.2603 0.7500; neighbours 9 Cr at 2.53–3.02 Å
C ×4 at 0.5000 0.5000 0.0000; neighbours 6 Cr at 1.94–1.98 Å
Volume 56.9 Å³ per formula unit, formation energy -11 kcal/mol

---

### VCrGeC
Space group P-3m1 (No. 164), 8 atoms in the conventional cell
Cell: a = 2.967 Å, c = 12.105 Å
V ×2 at 0.6667 0.3333 0.9100; neighbours 3 C at 2.03 Å, 3 Ge at 2.64 Å, 9 V at 2.77–2.97 Å
Cr ×2 at 0.3333 0.6667 0.4146; neighbours 3 C at 2.00 Å, 3 Ge at 2.58 Å, 9 Cr at 2.69–2.97 Å
Ge ×2 at 0.3333 0.6667 0.7445; neighbours 3 Cr at 2.58 Å, 3 V at 2.64 Å
C ×1 at 0.0000 0.0000 0.5000; neighbours 6 Cr at 2.00 Å
C ×1 at 0.0000 0.0000 0.0000; neighbours 6 V at 2.03 Å
Volume 46.1 Å³ per formula unit, formation energy -27 kcal/mol